## Crystal structures (computed, ±5 kJ/mol per atom)

### Ca2FeWO6
Space group Fm-3m (No. 225), 40 atoms in the conventional cell
Cell: a = 7.802 Å
Ca ×8 at 0.7500 0.2500 0.2500; neighbours 12 O at 2.76 Å
Fe ×4 at 0.5000 0.0000 0.0000; neighbours 6 O at 2.00 Å
W ×4 at 0.5000 0.5000 0.0000; neighbours 6 O at 1.90 Å
O ×24 at 0.5000 0.0000 0.2560; neighbours 1 W at 1.90 Å, 1 Fe at 2.00 Å, 4 Ca at 2.76 Å
Volume 118.7 Å³ per formula unit, formation energy -2478 kJ/mol

### IrN
Space group P6_3mc (No. 186), 4 atoms in the conventional cell
Cell: a = 2.827 Å, c = 6.502 Å
Ir ×2 at 0.3333 0.6667 0.0293; neighbours 4 N at 2.02–2.06 Å
N ×2 at 0.3333 0.6667 0.3457; neighbours 4 Ir at 2.02–2.06 Å
Volume 22.5 Å³ per formula unit, formation energy 181 kJ/mol

### Rb3S2O8
Space group R-3c (No. 167), 312 atoms in the conventional cell
Cell: a = 11.670 Å, c = 42.972 Å
Rb ×18 at 0.8385 0.1718 0.4167; neighbours 10 O at 2.83–3.37 Å
Rb ×6 at 0.6667 0.3333 0.5833; neighbours 12 O at 2.91–3.09 Å
Rb ×36 at 0.5077 0.5194 0.6475; neighbours 10 O at 2.87–3.61 Å
Rb ×12 at 0.0000 0.0000 0.3553; neighbours 10 O at 2.74–3.16 Å
S ×36 at 0.1536 0.3499 0.3789; neighbours 4 O at 1.46–1.54 Å
S ×12 at 0.6667 0.3333 0.3800; neighbours 4 O at 1.47 Å
O ×36 at 0.1420 0.3646 0.4141; neighbours 1 S at 1.54 Å, 3 Rb at 2.97–3.11 Å
O ×36 at 0.0209 0.2720 0.3660; neighbours 1 S at 1.46 Å, 4 Rb at 2.86–3.09 Å
O ×36 at 0.2247 0.4814 0.3651; neighbours 1 S at 1.46 Å, 4 Rb at 2.91–3.17 Å
O ×36 at 0.2286 0.2804 0.3770; neighbours 1 S at 1.46 Å, 4 Rb at 2.83–3.61 Å
O ×12 at 0.6667 0.3333 0.4142; neighbours 1 S at 1.47 Å, 4 Rb at 2.74–3.37 Å
O ×36 at 0.7330 0.4715 0.3685; neighbours 1 S at 1.48 Å, 4 Rb at 2.86–2.98 Å
Volume 211.2 Å³ per formula unit, formation energy -2351 kJ/mol

### MgPb2Ti4O9F2
Space group C2/m (No. 12), 36 atoms in the conventional cell
Cell: a = 14.698 Å, b = 3.961 Å, c = 10.457 Å, β = 134.35 °
Mg ×2 at 0.5000 0.5000 0.5000; neighbours 4 O at 1.98 Å
Ti ×4 at 0.8180 0.5000 0.2464; neighbours 5 O at 1.79–2.07 Å, 1 F at 2.17 Å, 2 Ti at 2.81 Å
Ti ×4 at 0.3714 0.0000 0.9507; neighbours 6 O at 1.93–2.09 Å, 2 Ti at 2.81 Å
Pb ×4 at 0.4190 0.5000 0.7031; neighbours 3 F at 2.25–2.93 Å, 5 O at 2.32–3.05 Å
O ×4 at 0.8176 0.0000 0.2701; neighbours 1 Mg at 1.99 Å, 3 Ti at 2.00–2.02 Å
O ×4 at 0.6269 0.5000 0.0493; neighbours 3 Ti at 1.98–2.01 Å, 1 Pb at 2.64 Å
O ×2 at 0.0000 0.5000 0.5000; neighbours 2 Mg at 1.98 Å, 2 Ti at 2.07 Å
O ×4 at 0.5692 0.0000 0.1698; neighbours 2 Ti at 1.97–2.09 Å, 2 Pb at 2.32 Å
O ×4 at 0.3649 0.0000 0.1284; neighbours 2 Ti at 1.79–1.93 Å, 2 Pb at 3.05 Å
F ×4 at 0.7805 0.5000 0.4140; neighbours 1 Ti at 2.17 Å, 3 Pb at 2.25–2.93 Å
Volume 217.7 Å³ per formula unit, formation energy -4789 kJ/mol

### NaAsSe2
Space group P-1 (No. 2), 8 atoms in the conventional cell
Cell: a = 5.846 Å, b = 5.851 Å, c = 6.791 Å, α = 111.08 °, β = 111.38 °, γ = 93.18 °
Na ×2 at 0.6393 0.8618 0.7508; neighbours 6 Se at 2.92–3.08 Å
As ×2 at 0.9139 0.5832 0.2484; neighbours 4 Se at 2.40–2.75 Å
Se ×2 at 0.6876 0.3724 0.7748; neighbours 2 As at 2.40–2.73 Å, 3 Na at 2.92–3.08 Å
Se ×2 at 0.1275 0.8129 0.7245; neighbours 2 As at 2.40–2.75 Å, 3 Na at 2.92–3.08 Å
Volume 98.6 Å³ per formula unit, formation energy -241 kJ/mol

### Li7N2I
Space group R3m (No. 160), 60 atoms in the conventional cell
Cell: a = 7.284 Å, c = 17.837 Å
Li ×3 at 0.6667 0.3333 0.3270; neighbours 4 N at 2.01–2.15 Å
Li ×9 at 0.7872 0.5745 0.1462; neighbours 2 N at 1.95 Å
Li ×9 at 0.5512 0.4488 0.0292; neighbours 2 N at 2.00 Å, 1 I at 3.23 Å
Li ×9 at 0.5247 0.0495 0.2639; neighbours 2 N at 2.00–2.04 Å, 1 I at 2.90 Å
Li ×9 at 0.1612 0.8388 0.0487; neighbours 2 N at 1.99 Å, 2 I at 2.98–3.11 Å
Li ×3 at 0.0000 0.0000 0.1091; neighbours 3 N at 2.26 Å, 1 I at 2.83 Å
I ×3 at 0.3333 0.6667 0.1736; neighbours 6 Li at 2.90–3.11 Å
I ×3 at 0.0000 0.0000 0.2676; neighbours 7 Li at 2.83–3.23 Å
N ×3 at 0.6667 0.3333 0.2146; neighbours 7 Li at 1.95–2.01 Å
N ×9 at 0.3083 0.1542 0.0444; neighbours 8 Li at 1.96–2.26 Å
Volume 136.6 Å³ per formula unit, formation energy -627 kJ/mol

* * *

## Crystal structures (±0.05 eV per atom)

Na5In2Ta2Si3P3O24
Space group P1 (No. 1), 117 atoms in the conventional cell
Cell: a = 8.823 Å, b = 8.842 Å, c = 22.404 Å, α = 89.71 °, β = 89.67 °, γ = 60.43 °
Na: neighbours 5 to 8 O at 2.21–3.04 Å
Ta: neighbours 6 O at 1.89–2.10 Å
In: neighbours 6 O at 1.99–2.23 Å
Si: neighbours 4 O at 1.56–1.68 Å
P: neighbours 4 O at 1.49–1.58 Å
O: neighbours 0 to 1 P at 1.49–1.58 Å, 0 to 1 In at 1.99–2.23 Å, 0 to 3 Na at 2.21–3.04 Å, 0 to 1 Si at 1.56–1.68 Å, 0 to 1 Ta at 1.89–2.10 Å
Volume 506.7 Å³ per formula unit, formation energy -104.16 eV per formula unit

NdCdIn
Space group P-3m1 (No. 164), 6 atoms in the conventional cell
Cell: a = 4.850 Å, c = 7.569 Å
Nd ×2; neighbours 6 In at 3.23–3.65 Å, 6 Cd at 3.23–3.45 Å, 8 Nd at 3.63–4.85 Å
Cd ×2; neighbours 3 Cd at 2.83 Å, 1 In at 3.22 Å, 6 Nd at 3.23–3.45 Å
In ×2; neighbours 3 In at 2.89 Å, 1 Cd at 3.22 Å, 6 Nd at 3.23–3.65 Å
Volume 77.1 Å³ per formula unit, formation energy -1.63 eV per formula unit